Relaxed crystal structures (calculated, ±1.2 kcal/mol per atom)

Au10In3
Space group P6_3/m (No. 176), 26 atoms in the conventional cell
Cell: a = 10.476 Å, c = 4.761 Å
In ×6; neighbours 12 Au at 2.87–2.94 Å
Au ×6; neighbours 8 Au at 2.88–2.91 Å, 4 In at 2.93 Å
Au ×6; neighbours 8 Au at 2.86–2.93 Å, 4 In at 2.89–2.91 Å
Au ×6; neighbours 9 Au at 2.86–2.93 Å, 3 In at 2.89–2.92 Å
Au ×2; neighbours 3 In at 2.87 Å, 9 Au at 2.91 Å
Volume 226.2 Å³ per formula unit, formation energy -43 kcal/mol

Au3In2
Space group C2/m (No. 12), 10 atoms in the conventional cell
Cell: a = 10.048 Å, b = 3.487 Å, c = 6.010 Å, β = 109.44 °
In ×4; neighbours 7 Au at 2.79–3.22 Å, 3 In at 3.24–3.49 Å
Au ×4; neighbours 4 Au at 2.76–2.80 Å, 5 In at 2.79–3.22 Å
Au ×2; neighbours 4 Au at 2.76 Å, 4 In at 2.81 Å
Volume 99.3 Å³ per formula unit, formation energy -13 kcal/mol

---

### Au7In3
Space group P-3 (No. 147), 60 atoms in the conventional cell
Cell: a = 12.147 Å, c = 8.483 Å
In ×6; neighbours 11 Au at 2.77–3.34 Å
In ×6; neighbours 10 Au at 2.78–3.27 Å, 1 In at 3.46 Å
In ×6; neighbours 11 Au at 2.81–3.18 Å
Au ×6; neighbours 7 Au at 2.78–3.02 Å, 5 In at 2.81–3.26 Å
Au ×6; neighbours 5 In at 2.79–3.05 Å, 7 Au at 2.88–3.14 Å
Au ×6; neighbours 3 In at 2.77–2.86 Å, 8 Au at 2.78–3.17 Å
Au ×6; neighbours 8 Au at 2.77–3.09 Å, 4 In at 2.82–2.94 Å
Au ×6; neighbours 5 In at 2.83–3.05 Å, 7 Au at 2.87–3.17 Å
Au ×2; neighbours 6 Au at 2.78–2.88 Å, 6 In at 2.87–3.27 Å
Au ×2; neighbours 6 Au at 2.78–2.88 Å, 6 In at 2.83–3.34 Å
Au ×6; neighbours 7 Au at 2.77–3.14 Å, 4 In at 2.78–3.18 Å
Au ×1; neighbours 6 Au at 2.84 Å, 6 In at 3.03 Å
Au ×1; neighbours 6 Au at 2.82 Å, 6 In at 3.04 Å
Volume 180.7 Å³ per formula unit, formation energy −37 kcal/mol

### AuIn2
Space group Fm-3m (No. 225), 12 atoms in the conventional cell
Cell: a = 6.455 Å
In ×8; neighbours 4 Au at 2.80 Å, 6 In at 3.23 Å
Au ×4; neighbours 8 In at 2.80 Å
Volume 67.2 Å³ per formula unit, formation energy −18 kcal/mol
Same arrangement of atoms: Rh2As, Mg2Pb, MgPu2, Rh2P